## Crystal structures (calculated, ±5 kJ/mol per atom)

### Na2MgSm2Ti2O8
Space group C2 (No. 5), 30 atoms in the conventional cell
Cell: a = 5.571 Å, b = 5.516 Å, c = 11.715 Å, β = 92.63 °
Na ×4 at 0.3691 0.5787 0.8864; neighbours 6 O at 2.19–2.62 Å
Sm ×4 at 0.2474 0.9916 0.3853; neighbours 9 O at 2.24–2.92 Å
Mg ×2 at 0.5000 0.1786 0.0000; neighbours 4 O at 1.99–2.22 Å
Ti ×4 at 0.2286 0.4984 0.2447; neighbours 6 O at 1.96–2.13 Å
O ×4 at 0.2656 0.0135 0.5761; neighbours 1 Ti at 2.10 Å, 5 Sm at 2.24–2.92 Å
O ×4 at 0.2464 0.9581 0.9352; neighbours 2 Mg at 1.99–2.22 Å, 1 Ti at 2.13 Å, 3 Na at 2.25–2.31 Å
O ×4 at 0.4790 0.2469 0.2492; neighbours 2 Ti at 1.96 Å, 2 Sm at 2.53 Å, 2 Na at 2.59–2.62 Å
O ×4 at 0.9812 0.2483 0.2638; neighbours 2 Ti at 1.97 Å, 1 Na at 2.19 Å, 2 Sm at 2.39–2.46 Å
Volume 179.8 Å³ per formula unit, formation energy −4195 kJ/mol

### MgSiO3
Space group P2_1/c (No. 14), 40 atoms in the conventional cell
Cell: a = 9.336 Å, b = 8.771 Å, c = 5.146 Å, β = 103.31 °
Mg ×4 at 0.7512 0.3461 0.5346; neighbours 6 O at 2.00–2.16 Å
Mg ×4 at 0.7557 0.9874 0.5424; neighbours 6 O at 1.98–2.38 Å
Si ×4 at 0.5434 0.6589 0.2477; neighbours 4 O at 1.58–1.66 Å
Si ×4 at 0.0537 0.1628 0.8248; neighbours 4 O at 1.58–1.68 Å
O ×4 at 0.1060 0.1929 0.1543; neighbours 2 Si at 1.67 Å, 1 Mg at 2.38 Å
O ×4 at 0.1343 0.4828 0.2443; neighbours 1 Si at 1.58 Å, 2 Mg at 1.98–2.03 Å
O ×4 at 0.8760 0.3395 0.2524; neighbours 1 Si at 1.61 Å, 3 Mg at 2.04–2.16 Å
O ×4 at 0.6067 0.7814 0.4893; neighbours 2 Si at 1.65 Å, 1 Mg at 2.26 Å
O ×4 at 0.3664 0.6605 0.1799; neighbours 1 Si at 1.61 Å, 3 Mg at 2.03–2.13 Å
O ×4 at 0.6228 0.4986 0.3017; neighbours 1 Si at 1.58 Å, 2 Mg at 2.00–2.02 Å
Volume 51.3 Å³ per formula unit, formation energy −1559 kJ/mol

### SiO2
Space group I2_12_12_1 (No. 24), 24 atoms in the conventional cell
Cell: a = 4.171 Å, b = 4.497 Å, c = 15.370 Å
Si ×4 at 0.5000 0.2500 0.4371; neighbours 4 O at 1.62–1.64 Å
Si ×4 at 0.0000 0.7500 0.1896; neighbours 4 O at 1.61–1.63 Å
O ×8 at 0.7388 0.4230 0.3711; neighbours 2 Si at 1.62 Å
O ×4 at 0.2500 0.5672 0.0000; neighbours 2 Si at 1.64 Å
O ×4 at 0.8348 0.0000 0.2500; neighbours 2 Si at 1.61 Å
Volume 36.0 Å³ per formula unit, formation energy −871 kJ/mol

### Cu81Sn22
Space group R3m (No. 160), 309 atoms in the conventional cell
Cell: a = 12.614 Å, c = 31.013 Å
Cu ×9 at 0.1024 0.5512 0.9749; neighbours 8 Cu at 2.53–3.27 Å, 5 Sn at 2.60–2.87 Å
Cu ×9 at 0.2183 0.7817 0.8586; neighbours 8 Cu at 2.54–3.22 Å, 5 Sn at 2.60–2.89 Å
Cu ×3 at 0.6667 0.3333 0.8818; neighbours 12 Cu at 2.46–2.54 Å
Cu ×9 at 0.5344 0.2672 0.8166; neighbours 12 Cu at 2.47–2.55 Å
Cu ×9 at 0.8197 0.4099 0.9400; neighbours 10 Cu at 2.46–3.27 Å, 3 Sn at 2.75–2.83 Å
Cu ×9 at 0.4333 0.2166 0.7455; neighbours 10 Cu at 2.47–3.22 Å, 3 Sn at 2.72–2.82 Å
Cu ×18 at 0.3556 0.0599 0.8239; neighbours 10 Cu at 2.47–3.22 Å, 3 Sn at 2.72–2.84 Å
Cu ×9 at 0.1943 0.0972 0.8600; neighbours 8 Cu at 2.54–2.81 Å, 5 Sn at 2.72–3.30 Å
Cu ×9 at 0.4360 0.2180 0.9832; neighbours 8 Cu at 2.53–2.88 Å, 5 Sn at 2.78–3.30 Å
Cu ×18 at 0.6722 0.6931 0.7460; neighbours 8 Cu at 2.52–2.83 Å, 5 Sn at 2.76–3.32 Å
Cu ×3 at 0.6667 0.3333 0.7492; neighbours 9 Cu at 2.54–2.64 Å, 3 Sn at 2.67 Å
Cu ×9 at 0.8919 0.4459 0.8614; neighbours 9 Cu at 2.54–2.65 Å, 3 Sn at 2.67 Å
Cu ×3 at 0.0000 0.0000 0.8058; neighbours 9 Cu at 2.59–2.79 Å, 4 Sn at 2.66–3.38 Å
Cu ×9 at 0.8536 0.9268 0.7321; neighbours 9 Cu at 2.58–2.79 Å, 3 Sn at 2.63 Å
Cu ×9 at 0.5152 0.7576 0.7762; neighbours 4 Sn at 2.56–2.84 Å, 6 Cu at 2.61–2.81 Å
Cu ×9 at 0.7678 0.8839 0.8977; neighbours 7 Cu at 2.54–2.89 Å, 4 Sn at 2.59–2.73 Å
Cu ×18 at 0.6728 0.6907 0.9959; neighbours 7 Cu at 2.54–2.88 Å, 4 Sn at 2.60–2.73 Å
Cu ×3 at 0.3333 0.6667 0.8329; neighbours 9 Cu at 2.58–2.65 Å, 3 Sn at 2.61 Å
Cu ×9 at 0.5643 0.7822 0.9458; neighbours 3 Sn at 2.60 Å, 10 Cu at 2.61–3.00 Å
Cu ×3 at 0.3333 0.6667 0.9685; neighbours 9 Cu at 2.53–2.62 Å, 3 Sn at 2.79 Å
Cu ×9 at 0.1959 0.5979 0.9004; neighbours 9 Cu at 2.53–2.61 Å, 3 Sn at 2.79–2.82 Å
Cu ×3 at 0.0000 0.0000 0.6670; neighbours 9 Cu at 2.51–2.58 Å, 3 Sn at 2.72 Å
Cu ×9 at 0.2236 0.1118 0.7780; neighbours 9 Cu at 2.50–2.59 Å, 3 Sn at 2.74 Å
Cu ×9 at 0.4368 0.2184 0.8904; neighbours 11 Cu at 2.52–2.88 Å, 2 Sn at 2.54 Å
Cu ×9 at 0.5518 0.4482 0.7759; neighbours 11 Cu at 2.52–2.83 Å, 2 Sn at 2.54 Å
Cu ×9 at 0.0967 0.5483 0.7261; neighbours 8 Cu at 2.52–2.87 Å, 4 Sn at 2.66–2.79 Å
Cu ×9 at 0.8807 0.1193 0.9405; neighbours 9 Cu at 2.53–2.89 Å, 4 Sn at 2.72–2.77 Å
Cu ×9 at 0.8244 0.9122 0.9771; neighbours 7 Cu at 2.54–3.00 Å, 3 Sn at 2.68–2.72 Å
Sn ×9 at 0.7570 0.8785 0.8098; neighbours 13 Cu at 2.60–2.89 Å
Sn ×9 at 0.8798 0.1202 0.6898; neighbours 13 Cu at 2.60–2.90 Å
Sn ×3 at 0.0000 0.0000 0.9149; neighbours 13 Cu at 2.59–3.38 Å
Sn ×9 at 0.5487 0.7743 0.6945; neighbours 11 Cu at 2.56–2.78 Å
Sn ×9 at 0.8566 0.4283 0.6952; neighbours 13 Cu at 2.54–3.32 Å
Sn ×9 at 0.0992 0.5496 0.8160; neighbours 13 Cu at 2.54–3.28 Å
Sn ×18 at 0.0033 0.3593 0.9117; neighbours 13 Cu at 2.54–3.30 Å
Volume 1424.5 Å³ per formula unit, formation energy −467 kJ/mol